Crystal structures of MgIn2 (computed, ±0.5 kcal/mol)

a) C2/m, 70.9 Å³ per formula unit, energy above the lowest 0.7 kcal/mol; a = 13.895 Å, b = 3.349 Å, c = 6.330 Å, β = 105.8 °
   Mg (0.164, 0.500, 0.082): 8 In at 3.09–3.24 Å, 4 Mg at 3.31–3.35 Å
   In (0.496, 0.500, 0.750): 8 In at 3.14–3.35 Å, 4 Mg at 3.16–3.19 Å
   In (0.171, 0.500, 0.599): 4 Mg at 3.09–3.24 Å, 8 In at 3.21–3.35 Å
b) Fd-3m, 76.6 Å³ per formula unit, energy above the lowest 11.9 kcal/mol; a = 8.494 Å; origin choice 2
   Mg (0.375, 0.875, 0.375): 12 In at 3.52 Å
   In (0.500, 0.750, 0.750): 6 In at 3.00 Å, 6 Mg at 3.52 Å
c) P-6m2, 72.2 Å³ per formula unit, energy above the lowest 2.5 kcal/mol; a = 3.312 Å, c = 15.191 Å
   Mg (0.333, 0.667, 0.840): 6 In at 3.09–3.13 Å, 6 Mg at 3.31 Å
   In (0.667, 0.333, 0.323): 3 Mg at 3.13 Å, 9 In at 3.30 Å
   In (0.333, 0.667, 0.500): 12 In at 3.30 Å
   In (0.667, 0.333, 0.000): 6 Mg at 3.09 Å, 6 In at 3.31 Å
d) Cmcm, 70.4 Å³ per formula unit, energy above the lowest 0.0 kcal/mol; a = 4.419 Å, b = 14.080 Å, c = 4.523 Å
   Mg (0.500, 0.915, 0.750): 10 In at 3.16–3.25 Å, 2 Mg at 3.30 Å
   In (0.000, 0.751, 0.750): 8 In at 3.16–3.31 Å, 4 Mg at 3.20–3.25 Å
   In (0.500, 0.577, 0.750): 6 In at 3.14–3.31 Å, 6 Mg at 3.16–3.18 Å
e) C2/m, 71.3 Å³ per formula unit, energy above the lowest 1.7 kcal/mol; a = 11.952 Å, b = 3.337 Å, c = 7.488 Å, β = 107.2 °
   Mg (0.471, 0.500, 0.703): 9 In at 3.11–3.33 Å, 3 Mg at 3.31–3.34 Å
   In (0.182, 0.500, 0.630): 5 Mg at 3.11–3.33 Å, 7 In at 3.22–3.34 Å
   In (0.361, 0.000, 0.964): 4 Mg at 3.14–3.17 Å, 8 In at 3.21–3.34 Å
f) C2/m, 71.0 Å³ per formula unit, energy above the lowest 1.2 kcal/mol; a = 10.887 Å, b = 3.288 Å, c = 8.923 Å, β = 117.2 °
   Mg (0.325, 0.500, 0.407): 7 In at 3.10–3.16 Å, 5 Mg at 3.26–3.39 Å
   In (0.839, 0.000, 0.919): 2 Mg at 3.10 Å, 10 In at 3.13–3.36 Å
   In (0.501, 0.000, 0.271): 5 Mg at 3.10–3.16 Å, 7 In at 3.25–3.36 Å
g) Immm, 70.8 Å³ per formula unit, energy above the lowest 0.5 kcal/mol; a = 3.340 Å, b = 4.372 Å, c = 9.694 Å
   Mg (0.000, 0.000, 0.500): 10 In at 3.18–3.25 Å, 2 Mg at 3.34 Å
   In (0.500, 0.500, 0.664): 5 Mg at 3.18–3.25 Å, 7 In at 3.19–3.34 Å
h) Cmcm, 71.7 Å³ per formula unit, energy above the lowest 2.1 kcal/mol; a = 9.736 Å, b = 5.468 Å, c = 5.389 Å
   Mg (0.500, 0.688, 0.250): 10 In at 3.15–3.27 Å, 2 Mg at 3.39 Å
   In (0.665, 0.808, 0.750): 5 Mg at 3.15–3.27 Å, 7 In at 3.20–3.42 Å

* * *

Relaxed crystal structures (±5 kJ/mol per atom)

### MgScIn2
Space group Cmmm (No. 65), 8 atoms in the conventional cell
Cell: a = 6.355 Å, b = 8.552 Å, c = 3.222 Å
Mg ×2 at 0.0000 0.0000 0.5000
Sc ×2 at 0.5000 0.0000 0.5000
In ×4 at 0.2500 0.2500 0.0000
Volume 87.6 Å³ per formula unit, formation energy -130 kJ/mol

### MgIn2Se4
Space group I-42d (No. 122), 28 atoms in the conventional cell
Cell: a = 9.286 Å, c = 8.441 Å
Mg ×4 at 0.0000 0.5000 0.2500
In ×8 at 0.3904 0.7500 0.1250
Se ×16 at 0.5015 0.7672 0.4043
Volume 182.0 Å³ per formula unit, formation energy -589 kJ/mol

### MgInSe3
Space group C2/m (No. 12), 20 atoms in the conventional cell
Cell: a = 6.973 Å, b = 12.200 Å, c = 6.656 Å, β = 118.99 °
Mg ×4 at 0.5000 0.1696 0.0000
In ×4 at 0.6617 0.5000 0.3483
Se ×8 at 0.8044 0.3213 0.2665
Se ×4 at 0.7496 0.5000 0.7742
Volume 123.8 Å³ per formula unit, formation energy -377 kJ/mol

### MgIn2Se4
Space group P-1 (No. 2), 28 atoms in the conventional cell
Cell: a = 7.021 Å, b = 8.103 Å, c = 13.356 Å, α = 81.13 °, β = 84.96 °, γ = 89.99 °
Mg ×2 at 0.7507 0.6260 0.0006
Mg ×2 at 0.8674 0.8008 0.2993
In ×2 at 0.7608 0.1242 0.9997
In ×2 at 0.8598 0.2999 0.2982
In ×2 at 0.3695 0.5552 0.2966
In ×2 at 0.3702 0.0460 0.3001
Se ×2 at 0.8147 0.7196 0.6194
Se ×2 at 0.8945 0.8453 0.1074
Se ×2 at 0.8158 0.2215 0.6177
Se ×2 at 0.9006 0.3526 0.1053
Se ×2 at 0.3135 0.4688 0.6186
Se ×2 at 0.3986 0.5981 0.1033
Se ×2 at 0.3119 0.9729 0.6169
Se ×2 at 0.4016 0.1004 0.1056
Volume 187.0 Å³ per formula unit, formation energy -622 kJ/mol

### MgInSe3
Space group C2 (No. 5), 20 atoms in the conventional cell
Cell: a = 6.889 Å, b = 12.371 Å, c = 6.531 Å, β = 111.51 °
Mg ×2 at 0.0000 0.3744 0.0000
Mg ×2 at 0.0000 0.6887 0.0000
In ×4 at 0.3227 0.4813 0.6459
Se ×4 at 0.2756 0.5118 0.2313
Se ×4 at 0.8073 0.3085 0.2410
Se ×4 at 0.1446 0.6668 0.6697
Volume 129.4 Å³ per formula unit, formation energy -401 kJ/mol

### MgInSe3
Space group C2/m (No. 12), 20 atoms in the conventional cell
Cell: a = 7.254 Å, b = 10.354 Å, c = 7.269 Å, β = 112.27 °
Mg ×4 at 0.5000 0.8097 0.0000
In ×4 at 0.1723 0.0000 0.3715
Se ×8 at 0.3067 0.1932 0.2502
Se ×4 at 0.2229 0.0000 0.7482
Volume 126.3 Å³ per formula unit, formation energy -335 kJ/mol

* * *

Crystal structures of LiMgIn2 (±0.6 kcal/mol)

A) Fm-3m, 83.9 Å³ per formula unit, relative energy 1.1 kcal/mol
   Li: 8 In at 3.01 Å
   Mg: 8 In at 3.01 Å
   In: 4 Mg at 3.01 Å, 4 Li at 3.01 Å, 6 In at 3.47 Å

B) Pmm2, 83.7 Å³ per formula unit, relative energy 0.0 kcal/mol
   Li: 8 In at 3.04–3.07 Å, 2 Mg at 3.08 Å
   Mg: 8 In at 3.02–3.11 Å, 2 Li at 3.08 Å, 2 Mg at 3.28 Å
   In: 4 Mg at 3.05 Å, 4 Li at 3.06 Å, 4 In at 3.12–3.28 Å
   In: 4 Mg at 3.02–3.11 Å, 4 Li at 3.04 Å, 4 In at 3.12–3.28 Å

C) F-43m, 87.8 Å³ per formula unit, relative energy 9.2 kcal/mol
   Li: 4 In at 3.05 Å, 4 Mg at 3.05 Å
   Mg: 4 Li at 3.05 Å, 10 In at 3.05–3.53 Å
   In: 4 Mg at 3.05 Å, 4 In at 3.05 Å
   In: 4 In at 3.05 Å, 4 Li at 3.05 Å, 6 Mg at 3.53 Å

* * *

Relaxed crystal structures (±0.05 eV per atom)

### MnIn2Se2S2
Space group R3m (No. 160), 21 atoms in the conventional cell
Cell: a = 3.985 Å, c = 37.535 Å
Mn ×3 at 0.0000 0.0000 0.2308; neighbours 3 Se at 2.47 Å, 1 S at 2.53 Å
In ×3 at 0.6667 0.3333 0.3302; neighbours 6 S at 2.60–2.71 Å
In ×3 at 0.6667 0.3333 0.1006; neighbours 1 S at 2.45 Å, 3 Se at 2.58 Å
Se ×3 at 0.6667 0.3333 0.2067; neighbours 3 Mn at 2.47 Å
Se ×3 at 0.0000 0.0000 0.1316; neighbours 3 In at 2.58 Å
S ×3 at 0.0000 0.0000 0.2981; neighbours 1 Mn at 2.53 Å, 3 In at 2.60 Å
S ×3 at 0.6667 0.3333 0.0353; neighbours 4 In at 2.45–2.71 Å
Volume 172.1 Å³ per formula unit, formation energy -5.04 eV per formula unit

---

### MnIn2Se4
Space group R3m (No. 160), 21 atoms in the conventional cell
Cell: a = 4.075 Å, c = 38.417 Å
Mn ×3 at 0.6667 0.3333 0.1064; neighbours 4 Se at 2.48–2.68 Å
In ×3 at 0.0000 0.0000 0.0021; neighbours 6 Se at 2.70–2.81 Å
In ×3 at 0.0000 0.0000 0.2286; neighbours 4 Se at 2.57–2.60 Å
Se ×3 at 0.0000 0.0000 0.1271; neighbours 3 Mn at 2.48 Å
Se ×3 at 0.6667 0.3333 0.2000; neighbours 3 In at 2.60 Å
Se ×3 at 0.6667 0.3333 0.0366; neighbours 1 Mn at 2.68 Å, 3 In at 2.70 Å
Se ×3 at 0.0000 0.0000 0.2954; neighbours 4 In at 2.57–2.81 Å
Volume 184.2 Å³ per formula unit, formation energy -4.77 eV per formula unit

---

### SmMnIn
Space group P-6m2 (No. 187), 3 atoms in the conventional cell
Cell: a = 4.828 Å, c = 3.553 Å
Sm ×1 at 0.0000 0.0000 0.0000; neighbours 6 Mn at 3.31 Å, 6 In at 3.31 Å, 8 Sm at 3.55–4.83 Å
Mn ×1 at 0.3333 0.6667 0.5000; neighbours 3 In at 2.79 Å, 6 Sm at 3.31 Å, 2 Mn at 3.55 Å
In ×1 at 0.6667 0.3333 0.5000; neighbours 3 Mn at 2.79 Å, 6 Sm at 3.31 Å
Volume 71.7 Å³ per formula unit, formation energy -1.01 eV per formula unit

* * *

Crystal structures of MnInO3 (±0.8 kcal/mol)

1) P-3c1, 57.0 Å³ per formula unit, relative energy 0.0 kcal/mol; a = 5.868 Å, c = 11.475 Å
   Mn (0.000, 0.668, 0.250): 5 O at 1.90–1.98 Å
   In (0.000, 0.000, 0.500): 8 O at 2.18–2.87 Å
   In (0.667, 0.333, 0.981): 7 O at 2.20–2.40 Å
   O (0.000, 0.000, 0.250): 3 Mn at 1.95 Å, 2 In at 2.87 Å
   O (0.667, 0.333, 0.772): 3 Mn at 1.98 Å, 1 In at 2.40 Å
   O (0.655, 0.974, 0.415): 1 Mn at 1.90 Å, 3 In at 2.18–2.21 Å

2) P6_3/mmc, 57.3 Å³ per formula unit, relative energy 0.5 kcal/mol; a = 3.376 Å, c = 11.602 Å
   Mn (0.667, 0.333, 0.250): 5 O at 1.91–1.95 Å
   In (0.000, 0.000, 0.500): 8 O at 2.19–2.90 Å
   O (0.667, 0.333, 0.415): 1 Mn at 1.91 Å, 3 In at 2.19 Å
   O (0.000, 0.000, 0.250): 3 Mn at 1.95 Å, 2 In at 2.90 Å

3) P6_3cm, 57.0 Å³ per formula unit, relative energy 0.0 kcal/mol; a = 5.870 Å, c = 11.461 Å
   Mn (0.666, 0.000, 0.993): 5 O at 1.89–1.98 Å
   In (0.000, 0.000, 0.264): 7 O at 2.19–2.35 Å
   In (0.333, 0.667, 0.230): 7 O at 2.19–2.56 Å
   O (0.000, 0.000, 0.968): 3 Mn at 1.98 Å, 1 In at 2.35 Å
   O (0.333, 0.667, 0.007): 3 Mn at 1.96 Å, 1 In at 2.56 Å
   O (0.311, 0.311, 0.158): 1 Mn at 1.90 Å, 3 In at 2.19 Å
   O (0.643, 0.643, 0.328): 1 Mn at 1.89 Å, 3 In at 2.20–2.22 Å

* * *

Relaxed crystal structures (±1.2 kcal/mol per atom)

### Mn2Pd4InSb
Space group R-3m (No. 166), 24 atoms in the conventional cell
Cell: a = 4.491 Å, c = 21.994 Å
Mn ×6 at 0.0000 0.0000 0.2520; neighbours 8 Pd at 2.71–2.78 Å, 3 In at 3.15 Å, 3 Sb at 3.20 Å
In ×3 at 0.0000 0.0000 0.0000; neighbours 8 Pd at 2.75 Å, 6 Mn at 3.15 Å
Sb ×3 at 0.3333 0.6667 0.1667; neighbours 8 Pd at 2.74 Å, 6 Mn at 3.20 Å
Pd ×6 at 0.3333 0.6667 0.2913; neighbours 4 Mn at 2.71–2.73 Å, 1 Sb at 2.74 Å, 3 In at 2.75 Å, 6 Pd at 3.18 Å
Pd ×6 at 0.0000 0.0000 0.1256; neighbours 3 Sb at 2.75 Å, 1 In at 2.76 Å, 4 Mn at 2.77 Å, 6 Pd at 3.16–3.18 Å
Volume 128.1 Å³ per formula unit, formation energy -105 kcal/mol
Same arrangement of atoms: Mn2Co4GaGe, CrNiCu4Sn2, Mn2Fe4SiGe, VFeCo4Ga2

---

### Mn5Pd10In4Sb
Space group R-3m (No. 166), 60 atoms in the conventional cell
Cell: a = 4.480 Å, c = 54.874 Å
Mn ×6 at 0.6667 0.3333 0.6325; neighbours 8 Pd at 2.71–2.79 Å, 3 In at 3.15 Å, 3 Sb at 3.19 Å
Mn ×3 at 0.0000 0.0000 0.5000; neighbours 8 Pd at 2.73 Å, 6 In at 3.17 Å
Mn ×6 at 0.3333 0.6667 0.5666; neighbours 8 Pd at 2.74 Å, 6 In at 3.16 Å
In ×6 at 0.0000 0.0000 0.4004; neighbours 8 Pd at 2.73–2.77 Å, 6 Mn at 3.15 Å
In ×6 at 0.3333 0.6667 0.4667; neighbours 8 Pd at 2.74 Å, 6 Mn at 3.17 Å
Sb ×3 at 0.3333 0.6667 0.6667; neighbours 8 Pd at 2.74 Å, 6 Mn at 3.19 Å
Pd ×6 at 0.3333 0.6667 0.6166; neighbours 4 Mn at 2.73–2.75 Å, 1 Sb at 2.75 Å, 3 In at 2.75 Å, 6 Pd at 3.17 Å
Pd ×6 at 0.6667 0.3333 0.4834; neighbours 4 In at 2.74 Å, 4 Mn at 2.74 Å, 6 Pd at 3.16 Å
Pd ×6 at 0.0000 0.0000 0.5498; neighbours 4 Mn at 2.73 Å, 4 In at 2.73 Å, 6 Pd at 3.16 Å
Pd ×6 at 0.0000 0.0000 0.3500; neighbours 3 Sb at 2.74 Å, 4 Mn at 2.76–2.79 Å, 1 In at 2.77 Å, 6 Pd at 3.17 Å
Pd ×6 at 0.3333 0.6667 0.4168; neighbours 4 Mn at 2.71–2.74 Å, 4 In at 2.74 Å, 6 Pd at 3.17 Å
Volume 317.9 Å³ per formula unit, formation energy -273 kcal/mol

---

### Mn2Pd4InSn
Space group R-3m (No. 166), 24 atoms in the conventional cell
Cell: a = 4.480 Å, c = 21.947 Å
Mn ×6 at 0.6667 0.3333 0.0824; neighbours 8 Pd at 2.73–2.76 Å, 3 In at 3.16 Å, 3 Sn at 3.18 Å
In ×3 at 0.6667 0.3333 0.3333; neighbours 8 Pd at 2.75 Å, 6 Mn at 3.16 Å
Sn ×3 at 0.3333 0.6667 0.1667; neighbours 8 Pd at 2.73 Å, 6 Mn at 3.18 Å
Pd ×6 at 0.3333 0.6667 0.0422; neighbours 1 Sn at 2.73 Å, 4 Mn at 2.73 Å, 3 In at 2.75 Å, 6 Pd at 3.17 Å
Pd ×6 at 0.6667 0.3333 0.2077; neighbours 3 Sn at 2.74 Å, 4 Mn at 2.75 Å, 1 In at 2.76 Å, 6 Pd at 3.15–3.17 Å
Volume 127.1 Å³ per formula unit, formation energy -113 kcal/mol
Same arrangement of atoms: Mn2Co4GaGe, Mn2Pd4InSb, Mn2Fe4SiGe, Mn2Pd4SnSb

---

### PrMnIn
Space group P-6m2 (No. 187), 3 atoms in the conventional cell
Cell: a = 4.859 Å, c = 3.643 Å
Pr ×1 at 0.0000 0.0000 0.0000; neighbours 6 Mn at 3.34 Å, 6 In at 3.34 Å, 8 Pr at 3.64–4.86 Å
Mn ×1 at 0.3333 0.6667 0.5000; neighbours 3 In at 2.81 Å, 6 Pr at 3.34 Å, 2 Mn at 3.64 Å
In ×1 at 0.6667 0.3333 0.5000; neighbours 3 Mn at 2.81 Å, 6 Pr at 3.34 Å
Volume 74.5 Å³ per formula unit, formation energy -24 kcal/mol
Same arrangement of atoms: CeMnIn, SmMnIn

* * *

Relaxed crystal structure (±3 kJ/mol per atom)

MgInMoS4
Space group Imm2 (No. 44), 28 atoms in the conventional cell
Cell: a = 6.940 Å, b = 7.502 Å, c = 10.932 Å
Mg ×2; neighbours 4 S at 2.44–2.46 Å
Mg ×2; neighbours 4 S at 2.39–2.45 Å
In ×4; neighbours 6 S at 2.56–2.72 Å
Mo ×4; neighbours 6 S at 2.40–2.62 Å, 1 Mo at 2.82 Å
S ×4; neighbours 1 Mg at 2.46 Å, 1 In at 2.56 Å, 2 Mo at 2.62 Å
S ×4; neighbours 1 Mg at 2.39 Å, 1 Mo at 2.45 Å, 2 In at 2.58 Å
S ×4; neighbours 2 Mo at 2.40 Å, 1 Mg at 2.45 Å, 1 In at 2.72 Å
S ×4; neighbours 1 Mg at 2.44 Å, 1 Mo at 2.48 Å, 2 In at 2.57 Å
Volume 142.3 Å³ per formula unit, formation energy -634 kJ/mol